## Solid-state reactions, energies at 0 K (computed)

Nd2Se3 + 2 GdBr3 → 2 NdBr3 + Gd2Se3   -42 ± 40 kJ/mol
2 Sc2Te3 + 3 HfCl4 → 4 ScCl3 + 3 HfTe2   -273 ± 70 kJ/mol

## Relaxed crystal structures (±5 kJ/mol per atom)

MgNd2Se4
Space group Pnma (No. 62), 28 atoms in the conventional cell
Cell: a = 14.301 Å, b = 8.423 Å, c = 6.874 Å
Nd ×4 at 0.5000 0.5000 0.5000
Nd ×4 at 0.2693 0.2500 0.9884
Mg ×4 at 0.4037 0.7500 0.9132
Se ×8 at 0.3284 0.5131 0.7358
Se ×4 at 0.4315 0.2500 0.2425
Se ×4 at 0.4098 0.7500 0.2780
Volume 207.0 Å³ per formula unit, formation energy -1306 kJ/mol

Mg6Si5
Space group P1 (No. 1), 22 atoms in the conventional cell
Cell: a = 4.255 Å, b = 6.953 Å, c = 14.215 Å, α = 98.56 °, β = 90.55 °, γ = 90.90 °
Mg ×1 at 0.4066 0.6154 0.0498
Mg ×1 at 0.4319 0.2326 0.4525
Mg ×1 at 0.8926 0.7120 0.7129
Mg ×1 at 0.4173 0.0307 0.2175
Mg ×1 at 0.4258 0.5351 0.2919
Mg ×1 at 0.3783 0.4606 0.7986
Mg ×1 at 0.9433 0.9862 0.5494
Mg ×1 at 0.9222 0.5384 0.4925
Mg ×1 at 0.9140 0.3579 0.1540
Mg ×1 at 0.4042 0.9201 0.8770
Mg ×1 at 0.9021 0.3028 0.9376
Mg ×1 at 0.9089 0.9482 0.0465
Si ×1 at 0.4240 0.8429 0.4233
Si ×1 at 0.4201 0.7278 0.5786
Si ×1 at 0.8934 0.6653 0.9023
Si ×1 at 0.9103 0.7458 0.1895
Si ×1 at 0.9255 0.2739 0.3303
Si ×1 at 0.7387 0.3174 0.6464
Si ×1 at 0.9619 0.1204 0.7634
Si ×1 at 0.9245 0.9287 0.3473
Si ×1 at 0.4090 0.2046 0.0456
Si ×1 at 0.4488 0.0297 0.6897
Volume 207.9 Å³ per formula unit, formation energy 22 kJ/mol

TlGeBr3
Space group Cm (No. 8), 10 atoms in the conventional cell
Cell: a = 8.199 Å, b = 7.528 Å, c = 5.560 Å, β = 96.29 °
Tl ×2 at 0.4262 0.5000 0.0812
Ge ×2 at 0.9889 0.5000 0.5240
Br ×4 at 0.7794 0.7475 0.4883
Br ×2 at 0.0255 0.5000 0.9818
Volume 170.6 Å³ per formula unit, formation energy -326 kJ/mol

CrH14P2N3O9
Space group P2_1/c (No. 14), 116 atoms in the conventional cell
Cell: a = 8.761 Å, b = 10.346 Å, c = 11.563 Å, β = 98.00 °
Cr ×4 at 0.6222 0.3763 0.3431
P ×4 at 0.7925 0.6493 0.4082
P ×4 at 0.6964 0.4966 0.6019
H ×4 at 0.9278 0.4176 0.6385
H ×4 at 0.4266 0.2224 0.4166
H ×4 at 0.5752 0.1320 0.3938
H ×4 at 0.4412 0.1740 0.2847
H ×4 at 0.4737 0.3361 0.1417
H ×4 at 0.6463 0.2805 0.1317
H ×4 at 0.6183 0.4353 0.1233
H ×4 at 0.8794 0.3071 0.2818
H ×4 at 0.9001 0.3055 0.4257
H ×4 at 0.8190 0.1814 0.3519
H ×4 at 0.0346 0.0620 0.6889
H ×4 at 0.9948 0.1855 0.6152
H ×4 at 0.7459 0.9310 0.4352
H ×4 at 0.8215 0.0326 0.5272
N ×4 at 0.5039 0.2053 0.3603
N ×4 at 0.5891 0.3543 0.1650
N ×4 at 0.8281 0.2795 0.3520
O ×4 at 0.7324 0.5380 0.3290
O ×4 at 0.7237 0.7769 0.3704
O ×4 at 0.9670 0.6514 0.4326
O ×4 at 0.7328 0.6231 0.5346
O ×4 at 0.6522 0.3890 0.5155
O ×4 at 0.5778 0.5294 0.6782
O ×4 at 0.8471 0.4589 0.6832
O ×4 at 0.9497 0.1081 0.6446
O ×4 at 0.7336 0.0171 0.4674
Volume 259.4 Å³ per formula unit, formation energy -3578 kJ/mol

Er5Mo2O12
Space group C2/m (No. 12), 38 atoms in the conventional cell
Cell: a = 12.145 Å, b = 5.665 Å, c = 7.433 Å, β = 108.02 °
Er ×4 at 0.3059 0.0000 0.1403
Er ×4 at 0.3147 0.0000 0.6766
Er ×2 at 0.0000 0.0000 0.0000
Mo ×4 at 0.0000 0.7829 0.5000
O ×8 at 0.1650 0.7429 0.5837
O ×8 at 0.3454 0.7522 0.9255
O ×4 at 0.4990 0.5000 0.7058
O ×4 at 0.0009 0.5000 0.6845
Volume 243.1 Å³ per formula unit, formation energy -6166 kJ/mol

Li2Mn2Si4O11
Space group P-1 (No. 2), 38 atoms in the conventional cell
Cell: a = 6.950 Å, b = 7.463 Å, c = 8.813 Å, α = 100.07 °, β = 100.77 °, γ = 103.46 °
Li ×2 at 0.3990 0.2092 0.8054
Li ×2 at 0.8760 0.2621 0.8473
Mn ×2 at 0.1178 0.3714 0.6092
Mn ×2 at 0.6266 0.3831 0.6033
Si ×2 at 0.7565 0.6126 0.9676
Si ×2 at 0.0363 0.7715 0.7712
Si ×2 at 0.4729 0.7763 0.7734
Si ×2 at 0.2392 0.0273 0.3986
O ×2 at 0.1902 0.3719 0.8473
O ×2 at 0.6003 0.7447 0.9362
O ×2 at 0.6769 0.4069 0.8500
O ×2 at 0.9725 0.7319 0.9336
O ×2 at 0.2817 0.8434 0.8171
O ×2 at 0.6002 0.9568 0.7189
O ×2 at 0.3210 0.1866 0.5611
O ×2 at 0.4173 0.5891 0.6342
O ×2 at 0.8162 0.1907 0.5934
O ×2 at 0.9633 0.9447 0.7144
O ×2 at 0.9389 0.5845 0.6314
Volume 212.6 Å³ per formula unit, formation energy -5259 kJ/mol

## Relaxed crystal structures (±0.05 eV per atom)

NdH3Se3O12
Space group P6_3/m (No. 176), 38 atoms in the conventional cell
Cell: a = 9.444 Å, c = 6.196 Å
Nd ×2 at 0.3333 0.6667 0.7500; neighbours 9 O at 2.43–2.47 Å
H ×6 at 0.8328 0.8902 0.2500; neighbours 1 O at 0.98 Å
Se ×6 at 0.7052 0.5992 0.7500; neighbours 4 O at 1.60–1.75 Å
O ×6 at 0.5194 0.5585 0.7500; neighbours 1 Se at 1.60 Å, 1 Nd at 2.43 Å
O ×12 at 0.7604 0.5446 0.5341; neighbours 1 Se at 1.61 Å, 1 Nd at 2.47 Å
O ×6 at 0.8118 0.9816 0.2500; neighbours 1 H at 0.98 Å, 1 Se at 1.75 Å
Volume 239.3 Å³ per formula unit, formation energy -24.19 eV per formula unit

ZnCuC8N5
Space group P1 (No. 1), 15 atoms in the conventional cell
Cell: a = 6.563 Å, b = 7.241 Å, c = 7.815 Å, α = 74.61 °, β = 67.68 °, γ = 87.91 °
Zn ×1 at 0.7942 0.5564 0.7604; neighbours 4 N at 1.95–2.01 Å
Cu ×1 at 0.0589 0.9619 0.0745; neighbours 4 C at 1.93–1.95 Å
C ×1 at 0.3676 0.9656 0.4273; neighbours 1 C at 1.22 Å, 1 N at 1.30 Å
C ×1 at 0.3060 0.0673 0.1055; neighbours 2 C at 1.39–1.40 Å, 1 Cu at 1.94 Å
C ×1 at 0.4494 0.8384 0.7206; neighbours 1 N at 1.18 Å
C ×1 at 0.3343 0.0178 0.2790; neighbours 2 C at 1.22–1.39 Å
C ×1 at 0.4109 0.2476 0.9875; neighbours 1 N at 1.16 Å, 1 C at 1.40 Å
C ×1 at 0.0208 0.2042 0.9170; neighbours 1 N at 1.16 Å, 1 Cu at 1.93 Å
C ×1 at 0.9491 0.7877 0.3330; neighbours 1 N at 1.16 Å, 1 Cu at 1.95 Å
C ×1 at 0.9212 0.8133 0.9687; neighbours 1 N at 1.16 Å, 1 Cu at 1.94 Å
N ×1 at 0.4073 0.9012 0.5830; neighbours 2 C at 1.18–1.30 Å
N ×1 at 0.5170 0.3870 0.8834; neighbours 1 C at 1.16 Å, 1 Zn at 1.99 Å
N ×1 at 0.9797 0.3416 0.8231; neighbours 1 C at 1.16 Å, 1 Zn at 2.01 Å
N ×1 at 0.8886 0.6841 0.4867; neighbours 1 C at 1.16 Å, 1 Zn at 1.95 Å
N ×1 at 0.8452 0.7259 0.9002; neighbours 1 C at 1.16 Å, 1 Zn at 1.96 Å
Volume 330.4 Å³ per formula unit, formation energy 10.48 eV per formula unit

HoMo6Se8
Space group R-3 (No. 148), 45 atoms in the conventional cell
Cell: a = 9.345 Å, c = 11.774 Å
Ho ×3 at 0.0000 0.0000 0.0000; neighbours 8 Se at 2.79–3.02 Å
Mo ×18 at 0.3136 0.4928 0.2617; neighbours 5 Se at 2.51–2.71 Å, 4 Mo at 2.67–2.72 Å
Se ×6 at 0.3333 0.6667 0.4297; neighbours 3 Mo at 2.51 Å, 1 Ho at 2.79 Å
Se ×18 at 0.3818 0.0101 0.2496; neighbours 4 Mo at 2.56–2.71 Å, 1 Ho at 3.02 Å
Volume 296.8 Å³ per formula unit, formation energy -12.51 eV per formula unit
Same arrangement of atoms: CrMo6Se8, VMo6Se8, NdMo6S8, PbMo6Se8

TbAuIn
Space group P-62m (No. 189), 9 atoms in the conventional cell
Cell: a = 7.598 Å, c = 3.986 Å
Tb ×3 at 0.5943 0.0000 0.5000; neighbours 5 Au at 3.05–3.08 Å, 6 In at 3.24–3.36 Å, 6 Tb at 3.99 Å
In ×3 at 0.7412 0.7412 0.0000; neighbours 4 Au at 2.80–2.86 Å, 6 Tb at 3.24–3.36 Å, 2 In at 3.41 Å
Au ×2 at 0.3333 0.6667 0.0000; neighbours 3 In at 2.86 Å, 6 Tb at 3.05 Å
Au ×1 at 0.0000 0.0000 0.5000; neighbours 6 In at 2.80 Å, 3 Tb at 3.08 Å
Volume 66.4 Å³ per formula unit, formation energy -2.52 eV per formula unit
Same arrangement of atoms: PrAuCd, HoAuIn, LaPdCd, LaPdSn

BeTa2O6
Space group Pnma (No. 62), 36 atoms in the conventional cell
Cell: a = 11.291 Å, b = 7.342 Å, c = 4.874 Å
Ta ×8 at 0.8655 0.9965 0.6058; neighbours 6 O at 1.89–2.10 Å
Be ×4 at 0.0597 0.7500 0.9029; neighbours 3 O at 1.56 Å
O ×8 at 0.9648 0.0750 0.2728; neighbours 1 Be at 1.57 Å, 2 Ta at 2.06–2.07 Å
O ×4 at 0.8981 0.2500 0.7915; neighbours 1 Be at 1.56 Å, 2 Ta at 2.10 Å
O ×4 at 0.8558 0.7500 0.4864; neighbours 2 Ta at 1.90 Å
O ×8 at 0.7743 0.5682 0.9215; neighbours 2 Ta at 1.89–1.91 Å
Volume 101.0 Å³ per formula unit, formation energy -26.75 eV per formula unit

CeHSe
Space group P6_3/mmc (No. 194), 6 atoms in the conventional cell
Cell: a = 4.022 Å, c = 7.919 Å
Ce ×2 at 0.6667 0.3333 0.7500; neighbours 3 H at 2.32 Å, 6 Se at 3.05 Å
H ×2 at 0.6667 0.3333 0.2500; neighbours 3 Ce at 2.32 Å
Se ×2 at 0.0000 0.0000 0.0000; neighbours 6 Ce at 3.05 Å
Volume 55.5 Å³ per formula unit, formation energy -5.06 eV per formula unit
Same arrangement of atoms: NaLiO, PrHSe, NdHSe